Crystal structures (computed, from a machine-learned potential, ±0.05 eV per atom)

Ca2MnAs2O10
Space group P2_1/c (No. 14), 30 atoms in the conventional cell
Cell: a = 5.727 Å, b = 13.022 Å, c = 5.353 Å, β = 105.85 °
Ca ×4 at 0.4484 0.6360 0.2812; neighbours 7 O at 2.22–2.77 Å
Mn ×2 at 0.0000 0.5000 0.5000; neighbours 6 O at 1.66–1.99 Å
As ×4 at 0.8218 0.6249 0.9424; neighbours 4 O at 1.63–1.74 Å
O ×4 at 0.0934 0.6734 0.0027; neighbours 1 As at 1.63 Å, 1 Ca at 2.22 Å
O ×4 at 0.7469 0.5539 0.6571; neighbours 1 As at 1.74 Å, 1 Mn at 1.99 Å, 2 Ca at 2.50–2.77 Å
O ×4 at 0.7796 0.5363 0.1681; neighbours 1 As at 1.73 Å, 1 Mn at 1.94 Å, 1 Ca at 2.51 Å
O ×4 at 0.5923 0.7044 0.9331; neighbours 1 As at 1.66 Å, 2 Ca at 2.30–2.41 Å
O ×4 at 0.1454 0.6112 0.5235; neighbours 1 Mn at 1.66 Å, 1 Ca at 2.46 Å
Volume 192.0 Å³ per formula unit, formation energy -29.16 eV per formula unit

---

CaMoAsO5
Space group P1 (No. 1), 32 atoms in the conventional cell
Cell: a = 5.698 Å, b = 7.940 Å, c = 9.357 Å, α = 92.83 °, β = 91.00 °, γ = 95.37 °
Ca ×1 at 0.2779 0.0878 0.8937; neighbours 7 O at 2.31–2.75 Å
Ca ×1 at 0.7375 0.4159 0.4106; neighbours 7 O at 2.27–2.79 Å
Ca ×1 at 0.2408 0.5751 0.1227; neighbours 7 O at 2.30–2.89 Å
Ca ×1 at 0.7428 0.8886 0.5762; neighbours 8 O at 2.40–2.85 Å
Mo ×1 at 0.5907 0.9853 0.2373; neighbours 6 O at 1.93–2.12 Å, 1 Mo at 2.56 Å
Mo ×1 at 0.4022 0.5151 0.7606; neighbours 6 O at 1.88–2.15 Å, 1 Mo at 2.49 Å
Mo ×1 at 0.9647 0.5039 0.7658; neighbours 6 O at 1.89–2.20 Å, 1 Mo at 2.49 Å
Mo ×1 at 0.0408 0.9892 0.2457; neighbours 6 O at 1.90–2.12 Å, 1 Mo at 2.56 Å
As ×1 at 0.6678 0.3397 0.0434; neighbours 3 O at 1.71–1.84 Å
As ×1 at 0.3405 0.1586 0.5401; neighbours 3 O at 1.71–1.87 Å
As ×1 at 0.7932 0.8645 0.9234; neighbours 4 O at 1.66–1.70 Å
As ×1 at 0.2016 0.6765 0.4667; neighbours 3 O at 1.72–1.87 Å
O ×1 at 0.8599 0.1722 0.2081; neighbours 2 Mo at 1.90–2.06 Å, 1 Ca at 2.79 Å
O ×1 at 0.1441 0.3210 0.7194; neighbours 2 Mo at 1.89–2.05 Å, 1 Ca at 2.68 Å
O ×1 at 0.7077 0.6864 0.8203; neighbours 1 As at 1.70 Å, 2 Mo at 2.15–2.20 Å, 1 Ca at 2.85 Å
O ×1 at 0.3065 0.8285 0.2530; neighbours 2 Mo at 1.96–2.07 Å, 1 Ca at 2.30 Å
O ×1 at 0.6129 0.4697 0.1870; neighbours 1 As at 1.71 Å, 2 Ca at 2.27–2.43 Å
O ×1 at 0.3998 0.0180 0.6661; neighbours 1 As at 1.71 Å, 2 Ca at 2.31–2.44 Å
O ×1 at 0.8940 0.0024 0.8059; neighbours 1 As at 1.66 Å, 2 Ca at 2.35–2.40 Å
O ×1 at 0.1179 0.5087 0.3483; neighbours 1 As at 1.72 Å, 2 Ca at 2.31 Å
O ×1 at 0.9202 0.4650 0.9674; neighbours 1 As at 1.84 Å, 1 Mo at 1.94 Å, 1 Ca at 2.39 Å
O ×1 at 0.0833 0.0410 0.4472; neighbours 1 As at 1.84 Å, 1 Mo at 1.92 Å, 1 Ca at 2.54 Å
O ×1 at 0.5583 0.9183 0.0156; neighbours 1 As at 1.68 Å, 1 Mo at 2.12 Å, 1 Ca at 2.48 Å
O ×1 at 0.4428 0.5939 0.5615; neighbours 1 As at 1.81 Å, 1 Mo at 2.01 Å, 2 Ca at 2.67–2.76 Å
O ×1 at 0.4132 0.4021 0.9415; neighbours 1 As at 1.84 Å, 1 Mo at 1.96 Å, 2 Ca at 2.41–2.56 Å
O ×1 at 0.5854 0.0989 0.4239; neighbours 1 As at 1.87 Å, 1 Mo at 1.93 Å, 2 Ca at 2.47–2.59 Å
O ×1 at 0.0124 0.8533 0.0450; neighbours 1 As at 1.69 Å, 1 Mo at 2.12 Å, 2 Ca at 2.75–2.79 Å
O ×1 at 0.9506 0.6222 0.5877; neighbours 1 As at 1.87 Å, 1 Mo at 1.96 Å, 2 Ca at 2.49–2.52 Å
O ×1 at 0.3144 0.1201 0.1699; neighbours 2 Mo at 1.95–2.09 Å, 1 Ca at 2.59 Å
O ×1 at 0.6780 0.3754 0.6983; neighbours 2 Mo at 1.92–2.08 Å, 1 Ca at 2.75 Å
O ×1 at 0.2217 0.6849 0.8330; neighbours 2 Mo at 1.88–2.02 Å, 1 Ca at 2.89 Å
O ×1 at 0.7763 0.8179 0.3144; neighbours 2 Mo at 1.93–2.07 Å, 1 Ca at 2.50 Å
Volume 105.2 Å³ per formula unit, formation energy -16.89 eV per formula unit

---

CaAsNO11
Space group P2_1 (No. 4), 28 atoms in the conventional cell
Cell: a = 4.503 Å, b = 17.453 Å, c = 5.999 Å, β = 96.32 °
Ca ×2 at 0.9059 0.4242 0.5579; neighbours 7 O at 2.29–2.70 Å
As ×2 at 0.5030 0.9379 0.9998; neighbours 4 O at 1.63–1.79 Å
N ×2 at 0.8837 0.0895 0.7698; neighbours 2 O at 1.13–1.59 Å
O ×2 at 0.9741 0.7609 0.7566; neighbours 1 O at 1.21 Å
O ×2 at 0.6477 0.6085 0.6249; neighbours 1 O at 1.21 Å
O ×2 at 0.2980 0.8791 0.1299; neighbours 1 As at 1.63 Å, 1 Ca at 2.31 Å
O ×2 at 0.8079 0.9729 0.1345; neighbours 1 As at 1.63 Å, 1 Ca at 2.29 Å
O ×2 at 0.4442 0.6404 0.7016; neighbours 1 O at 1.21 Å
O ×2 at 0.0327 0.6274 0.0828; neighbours 1 N at 1.13 Å
O ×2 at 0.9814 0.7789 0.5633; neighbours 1 O at 1.21 Å, 1 Ca at 2.70 Å
O ×2 at 0.3497 0.0289 0.9080; neighbours 1 O at 1.42 Å, 1 As at 1.79 Å
O ×2 at 0.5095 0.8895 0.7425; neighbours 1 O at 1.48 Å, 1 As at 1.76 Å, 1 Ca at 2.52 Å
O ×2 at 0.8962 0.5197 0.2583; neighbours 1 O at 1.42 Å, 1 N at 1.59 Å, 1 Ca at 2.45 Å
O ×2 at 0.3949 0.4375 0.4403; neighbours 1 O at 1.48 Å, 2 Ca at 2.34–2.40 Å
Volume 234.3 Å³ per formula unit, formation energy -9.65 eV per formula unit

---

NaCaAs
Space group F-43m (No. 216), 12 atoms in the conventional cell
Cell: a = 6.902 Å
Na ×4 at 0.0000 0.0000 0.5000; neighbours 4 As at 2.99 Å, 6 Ca at 3.45 Å
Ca ×4 at 0.5000 0.5000 0.0000; neighbours 4 As at 2.99 Å, 6 Na at 3.45 Å
As ×4 at 0.2500 0.2500 0.7500; neighbours 4 Na at 2.99 Å, 4 Ca at 2.99 Å
Volume 82.2 Å³ per formula unit, formation energy -2.96 eV per formula unit
Same arrangement of atoms: MgYCu, LiMgAs, MnIrSn, CuCdSb